## Polymorphs of Ta3Pt (calculated, from a machine-learned potential, ±7 meV/atom)

a) Fm-3m, 67.6 Å³ per formula unit, relative energy 0 meV/atom; a = 6.468 Å
   Ta (0.750, 0.750, 0.750): 4 Pt at 2.80 Å, 10 Ta at 2.80–3.23 Å
   Ta (0.500, 0.000, 0.500): 8 Ta at 2.80 Å, 6 Pt at 3.23 Å
   Pt (0.500, 0.000, 0.000): 14 Ta at 2.80–3.23 Å
b) Pm-3m, 68.1 Å³ per formula unit, relative energy 0 meV/atom; a = 4.084 Å
   Ta (0.500, 0.000, 0.000): 14 Ta at 2.89–4.08 Å, 4 Pt at 2.89 Å
   Pt (0.500, 0.500, 0.500): 12 Ta at 2.89 Å

## Polymorphs of Ta4MoSe10

A) Cm, 319.9 Å³ per formula unit, relative energy 0 meV/atom
   Ta: 6 Se at 2.52–2.61 Å
   Mo: 6 Se at 2.55 Å
   Se: 1 to 3 Ta at 2.52–2.61 Å, 0 to 2 Mo at 2.55 Å
B) R3m, 319.1 Å³ per formula unit, relative energy 8 meV/atom
   Ta: 6 Se at 2.58 Å
   Mo: 6 Se at 2.55 Å
   Se: 0 to 3 Ta at 2.58 Å, 0 to 3 Mo at 2.55 Å

## Polymorphs of Ta5Ga3 (±1.2 kcal/mol)

a) I4/mcm, 132.6 Å³ per formula unit, energy above the lowest 0.0 kcal/mol; a = 10.196 Å, c = 5.101 Å
   Ta (0.925, 0.778, 0.500): 6 Ga at 2.70–2.94 Å, 9 Ta at 2.92–3.38 Å
   Ta (0.000, 0.500, 0.750): 10 Ta at 2.55–3.20 Å, 4 Ga at 2.70 Å
   Ga (0.835, 0.665, 0.000): 10 Ta at 2.70–2.94 Å
   Ga (0.500, 0.500, 0.250): 2 Ga at 2.55 Å, 8 Ta at 2.71 Å
b) C2/c, 134.0 Å³ per formula unit, energy above the lowest 11.3 kcal/mol; a = 13.087 Å, b = 7.721 Å, c = 5.310 Å, β = 92.4 °
   Ta (0.331, 0.016, 0.500): 9 Ta at 2.67–4.19 Å, 6 Ga at 2.67–2.71 Å
   Ta (0.114, 0.112, 0.704): 5 Ga at 2.67–2.97 Å, 11 Ta at 2.97–4.00 Å
   Ta (0.500, 0.746, 0.250): 5 Ga at 2.65–2.90 Å, 10 Ta at 2.97–3.47 Å
   Ga (0.300, 0.297, 0.788): 9 Ta at 2.65–2.97 Å, 1 Ga at 2.76 Å
   Ga (0.500, 0.103, 0.250): 9 Ta at 2.68–2.90 Å
c) I4/mcm, 132.8 Å³ per formula unit, energy above the lowest 1.7 kcal/mol; a = 6.702 Å, c = 11.830 Å
   Ta (0.000, 0.000, 0.000): 6 Ga at 2.61–2.96 Å, 8 Ta at 3.11 Å
   Ta (0.162, 0.662, 0.345): 5 Ga at 2.66–2.75 Å, 11 Ta at 2.80–3.67 Å
   Ga (0.500, 0.500, 0.250): 10 Ta at 2.75–2.96 Å
   Ga (0.366, 0.866, 0.500): 1 Ga at 2.54 Å, 8 Ta at 2.61–2.71 Å

## Polymorphs of Ta5Ge3 (±7 meV/atom)

a) I4/mcm, 130.8 Å³ per formula unit, energy above the lowest 17 meV/atom; a = 10.080 Å, c = 5.148 Å
   Ta (0.575, 0.277, 0.000): 6 Ge at 2.67–2.95 Å, 9 Ta at 2.89–3.35 Å
   Ta (0.500, 0.000, 0.750): 10 Ta at 2.57–3.17 Å, 4 Ge at 2.70 Å
   Ge (0.667, 0.833, 0.000): 10 Ta at 2.67–2.95 Å
   Ge (0.500, 0.500, 0.250): 2 Ge at 2.57 Å, 8 Ta at 2.70 Å
b) I4/mcm, 131.1 Å³ per formula unit, energy above the lowest 0 meV/atom; a = 6.607 Å, c = 12.017 Å
   Ta (0.839, 0.661, 0.346): 5 Ge at 2.65–2.74 Å, 11 Ta at 2.85–3.69 Å
   Ta (0.000, 0.000, 0.500): 6 Ge at 2.57–3.00 Å, 8 Ta at 3.09 Å
   Ge (0.636, 0.136, 0.000): 1 Ge at 2.54 Å, 8 Ta at 2.57–2.70 Å
   Ge (0.500, 0.500, 0.250): 10 Ta at 2.74–3.00 Å
c) C2/c, 132.1 Å³ per formula unit, energy above the lowest 80 meV/atom; a = 12.969 Å, b = 7.699 Å, c = 5.296 Å, β = 92.6 °
   Ta (0.885, 0.114, 0.289): 5 Ge at 2.63–3.00 Å, 11 Ta at 3.00–4.05 Å
   Ta (0.500, 0.248, 0.250): 5 Ge at 2.61–2.86 Å, 10 Ta at 3.00–3.45 Å
   Ta (0.332, 0.996, 0.499): 6 Ge at 2.64–2.72 Å, 8 Ta at 2.65–3.43 Å
   Ge (0.500, 0.892, 0.250): 9 Ta at 2.63–2.86 Å
   Ge (0.699, 0.701, 0.734): 9 Ta at 2.61–3.00 Å